# Crystal structures of NpPt3 (computed, machine-learned potential, ±3 kJ/mol)

a) P6_3/mmc, 69.5 Å³ per formula unit, energy above the lowest 0.0 kJ/mol
   Np: 12 Pt at 2.89–2.96 Å, 6 Np at 4.11 Å
   Np: 12 Pt at 2.89–2.92 Å, 6 Np at 4.11 Å
   Pt: 8 Pt at 2.89 Å, 4 Np at 2.89–2.92 Å
   Pt: 8 Pt at 2.79–3.00 Å, 4 Np at 2.89–2.96 Å

b) P6_3/mmc, 69.4 Å³ per formula unit, energy above the lowest 3.2 kJ/mol
   Np: 12 Pt at 2.87–2.97 Å, 6 Np at 4.11 Å
   Pt: 8 Pt at 2.80–2.94 Å, 4 Np at 2.87–2.97 Å

---

# Relaxed crystal structures (±0.05 eV/atom)

### NpS
Space group Fm-3m (No. 225), 8 atoms in the conventional cell
Cell: a = 5.552 Å
Np ×4 at 0.0000 0.0000 0.5000; neighbours 6 S at 2.78 Å
S ×4 at 0.0000 0.0000 0.0000; neighbours 6 Np at 2.78 Å
Volume 42.8 Å³ per formula unit, formation energy -1.906 eV/atom
Same arrangement of atoms: CsH, NiO, RbS, InP

---

### SmW4NS2O8
Space group P2_1/c (No. 14), 64 atoms in the conventional cell
Cell: a = 4.642 Å, b = 23.197 Å, c = 8.699 Å, β = 113.69 °
Sm ×4 at 0.2255 0.1524 0.0059; neighbours 7 O at 2.29–2.92 Å, 1 N at 2.63 Å
W ×4 at 0.0143 0.4668 0.2602; neighbours 1 N at 2.04 Å, 1 O at 2.15 Å, 5 W at 2.62–2.79 Å
W ×4 at 0.6327 0.9625 0.4203; neighbours 1 O at 2.08 Å, 1 N at 2.21 Å, 4 W at 2.33–2.80 Å
W ×4 at 0.6117 0.3740 0.1759; neighbours 1 N at 1.95 Å, 1 O at 2.09 Å, 2 W at 2.33–2.75 Å
W ×4 at 0.6912 0.4685 0.4479; neighbours 1 O at 2.18 Å, 1 N at 2.20 Å, 3 W at 2.62–2.79 Å
S ×4 at 0.5266 0.2604 0.8974; neighbours 4 O at 1.45–1.49 Å
S ×4 at 0.8519 0.1082 0.2795; neighbours 4 O at 1.41–1.53 Å
N ×4 at 0.3486 0.4066 0.2805; neighbours 4 W at 1.95–2.21 Å, 1 Sm at 2.63 Å
O ×4 at 0.8201 0.1098 0.0977; neighbours 1 S at 1.53 Å, 1 W at 2.18 Å, 2 Sm at 2.52–2.73 Å
O ×4 at 0.2650 0.7091 0.5519; neighbours 1 S at 1.48 Å, 2 Sm at 2.50–2.92 Å
O ×4 at 0.6550 0.3053 0.0310; neighbours 1 S at 1.49 Å, 1 W at 2.09 Å
O ×4 at 0.0442 0.1536 0.3753; neighbours 1 S at 1.41 Å
O ×4 at 0.4953 0.2180 0.2349; neighbours 1 S at 1.45 Å, 1 Sm at 2.42 Å
O ×4 at 0.2190 0.2402 0.8855; neighbours 1 S at 1.47 Å, 1 Sm at 2.29 Å
O ×4 at 0.0187 0.0519 0.3423; neighbours 1 S at 1.50 Å, 2 W at 2.08–2.15 Å
O ×4 at 0.5330 0.1047 0.2694; neighbours 1 S at 1.45 Å, 1 Sm at 2.43 Å
Volume 214.4 Å³ per formula unit, formation energy -0.993 eV/atom

---

### Li2FeSiO5
Space group P4/nmm (No. 129), 36 atoms in the conventional cell, origin choice 2
Cell: a = 6.303 Å, c = 8.734 Å
Li ×4 at 0.5000 0.5000 0.0000; neighbours 6 O at 2.01–2.31 Å
Li ×4 at 0.5000 0.5000 0.5000; neighbours 4 O at 2.00 Å
Fe ×2 at 0.7500 0.7500 0.8338; neighbours 6 O at 1.67–2.07 Å
Fe ×2 at 0.2500 0.2500 0.7209; neighbours 5 O at 1.82–1.98 Å
Si ×4 at 0.7500 0.2500 0.2573; neighbours 4 O at 1.60–1.65 Å
O ×2 at 0.7500 0.7500 0.0708; neighbours 2 Fe at 1.82–2.07 Å, 4 Li at 2.31 Å
O ×2 at 0.7500 0.7500 0.6431; neighbours 1 Fe at 1.67 Å
O ×8 at 0.5462 0.2500 0.1385; neighbours 1 Si at 1.65 Å, 1 Fe at 1.88 Å, 2 Li at 2.01 Å
O ×8 at 0.5420 0.2500 0.6377; neighbours 1 Si at 1.60 Å, 1 Fe at 1.98 Å, 2 Li at 2.00 Å
Volume 86.7 Å³ per formula unit, formation energy -2.289 eV/atom

---

### Ag2Ni6La7SmO20
Space group P1 (No. 1), 144 atoms in the conventional cell
Cell: a = 11.097 Å, b = 11.180 Å, c = 17.379 Å, α = 71.37 °, β = 72.60 °, γ = 89.52 °
La: neighbours 6 to 10 O at 2.27–3.39 Å
Sm: neighbours 6 to 9 O at 2.24–3.16 Å
Ni: neighbours 4 to 6 O at 1.87–2.29 Å
Ag: neighbours 4 to 6 O at 1.94–2.62 Å
O: neighbours 0 to 2 Ni at 1.87–2.29 Å, 1 to 4 La at 2.27–3.39 Å, 0 to 2 Ag at 1.94–2.62 Å, 0 to 2 Sm at 2.24–3.16 Å
Volume 485.1 Å³ per formula unit, formation energy -2.385 eV/atom

---

### MgMnVH2P2O10
Space group P-1 (No. 2), 17 atoms in the conventional cell
Cell: a = 5.153 Å, b = 5.351 Å, c = 7.187 Å, α = 111.32 °, β = 106.66 °, γ = 94.83 °
Mg ×1 at 0.0000 0.0000 0.0000; neighbours 6 O at 1.99–2.11 Å
Mn ×1 at 0.0000 0.5000 0.0000; neighbours 6 O at 1.91–2.14 Å
V ×1 at 0.5000 0.0000 0.5000; neighbours 6 O at 1.97–2.10 Å
P ×2 at 0.6203 0.4002 0.2556; neighbours 4 O at 1.52–1.56 Å
H ×2 at 0.9858 0.8542 0.3090; neighbours 1 O at 0.98 Å
O ×2 at 0.8741 0.1453 0.7591; neighbours 1 H at 0.98 Å, 1 Mn at 1.94 Å, 1 V at 2.10 Å, 1 Mg at 2.11 Å
O ×2 at 0.6895 0.7144 0.3654; neighbours 1 P at 1.53 Å, 1 V at 1.99 Å
O ×2 at 0.3363 0.7422 0.5933; neighbours 1 P at 1.52 Å, 1 V at 1.97 Å
O ×2 at 0.8237 0.3187 0.1310; neighbours 1 P at 1.56 Å, 1 Mn at 1.91 Å, 1 Mg at 2.05 Å
O ×2 at 0.3247 0.3020 0.0971; neighbours 1 P at 1.53 Å, 1 Mg at 1.99 Å, 1 Mn at 2.14 Å
Volume 172.9 Å³ per formula unit, formation energy -2.377 eV/atom

---

### La5NS4O2
Space group C2/m (No. 12), 48 atoms in the conventional cell
Cell: a = 15.683 Å, b = 4.076 Å, c = 16.631 Å, β = 101.09 °
La ×4 at 0.8751 0.0000 0.9760; neighbours 4 O at 2.36–2.43 Å, 4 S at 3.10–3.59 Å
La ×4 at 0.5170 0.0000 0.1682; neighbours 3 O at 2.44 Å, 5 S at 3.05–3.09 Å
La ×4 at 0.7672 0.0000 0.2071; neighbours 1 O at 2.45 Å, 6 S at 2.81–3.24 Å
La ×4 at 0.5779 0.0000 0.5939; neighbours 2 N at 2.35–2.38 Å, 4 S at 2.94–2.99 Å
La ×4 at 0.8583 0.0000 0.5858; neighbours 2 N at 2.43 Å, 5 S at 2.89–3.30 Å
S ×4 at 0.6781 0.0000 0.9003; neighbours 6 La at 2.94–3.12 Å
S ×4 at 0.8427 0.0000 0.7563; neighbours 6 La at 2.81–3.59 Å
S ×4 at 0.9539 0.0000 0.2839; neighbours 6 La at 2.96–3.30 Å
S ×4 at 0.7869 0.0000 0.4043; neighbours 6 La at 2.94–3.24 Å
N ×4 at 0.5737 0.0000 0.4503; neighbours 4 La at 2.35–2.43 Å
O ×4 at 0.9967 0.0000 0.0862; neighbours 4 La at 2.38–2.44 Å
O ×4 at 0.6389 0.0000 0.0965; neighbours 4 La at 2.36–2.45 Å
Volume 260.8 Å³ per formula unit, formation energy -2.767 eV/atom

---

# Mixtures of solids and their lowest-energy products at 0 K

3 Np2S5 + 10 Tb -> Np + 5 NpS + 10 TbS
Formation energies (kJ/mol): Np2S5 -1053.3; Tb 0.0; Np 0.0; NpS -367.8; TbS -444.4.
ΔE = 1×(0.0) + 5×(-367.8) + 10×(-444.4) − 3×(-1053.3) − 10×(0.0) ≈ -3123 ± 300 kJ/mol

Cr2O3 + 3 Ba -> 2 Cr + 3 BaO
Formation energies (kJ/mol): Cr2O3 -1133.5; Ba 0.0; Cr 0.0; BaO -552.8.
ΔE = 2×(0.0) + 3×(-552.8) − 1×(-1133.5) − 3×(0.0) ≈ -525 ± 15 kJ/mol

Cs2S + Rb: no products of lower energy found

---

# Crystal structures of Np2SO10 (±8 kJ/mol)

A) P2/c, 217.3 Å³ per formula unit, energy above the lowest 32.4 kJ/mol; a = 13.117 Å, b = 5.465 Å, c = 12.482 Å, β = 103.8 °
   Np: 6 O at 1.75–2.41 Å
   S: 4 O at 1.42–1.52 Å
   O: 0 to 1 S at 1.42–1.52 Å, 0 to 2 Np at 1.75–2.41 Å

B) P-1, 192.8 Å³ per formula unit, energy above the lowest 66.2 kJ/mol; a = 5.332 Å, b = 11.452 Å, c = 12.910 Å, α = 81.9 °, β = 88.7 °, γ = 81.3 °
   Np: 6 to 8 O at 1.75–3.05 Å
   S: 4 O at 1.43–1.60 Å
   O: 0 to 1 O at 1.46 Å, 0 to 1 S at 1.43–1.60 Å, 0 to 2 Np at 1.75–3.05 Å

C) P2_1/c, 184.2 Å³ per formula unit, energy above the lowest 0.0 kJ/mol; a = 10.564 Å, b = 5.671 Å, c = 12.375 Å, β = 96.4 °
   Np: 7 O at 1.81–2.58 Å
   S: 4 O at 1.46–1.49 Å
   O: 0 to 1 S at 1.46–1.49 Å, 1 to 2 Np at 1.81–2.58 Å

---

# Np sulfides (±4 kJ/mol per atom of the compound)

compound: NpS, Np2S3, Np3S5, Np2S5
S per Np: 1.00, 1.50, 1.67, 2.50
formation energy per Np (kJ/mol): -368, -494, -513, -527
formation energy per S (kJ/mol): -368, -329, -308, -211

2 NpS + S -> Np2S3: -253 ± 40 kJ/mol, or -253 per S
3 Np2S3 + S -> 2 Np3S5: -115 ± 130 kJ/mol, or -115 per S

---

# Mixtures of solids and their lowest-energy products at 0 K

Np2S5 + CeS2: no products of lower energy found

3 PCl5 + 5 Gd = 3 P + 5 GdCl3
Formation energies (kJ/mol): PCl5 -437.4; Gd 0.0; P 0.0; GdCl3 -1015.7.
ΔE = 3×(0.0) + 5×(-1015.7) − 3×(-437.4) − 5×(0.0) ≈ -3766 ± 40 kJ/mol

MnI2 + Ir: no products of lower energy found

2 B2O3 + 4 SrO = Sr3B2O6 + SrB2O4
Formation energies (kJ/mol): B2O3 -1295; SrO -593; Sr3B2O6 -3410; SrB2O4 -2067.
ΔE = 1×(-3410) + 1×(-2067) − 2×(-1295) − 4×(-593) = -515 ± 30 kJ/mol